# MgCr2S4 polymorphs (computed, machine-learned potential, ±5 kJ/mol)

1) Fd-3m, 129.5 Å³ per formula unit, energy above the lowest 0.0 kJ/mol
   Mg: 4 S at 2.41 Å
   Cr: 6 S at 2.41 Å
   S: 1 Mg at 2.41 Å, 3 Cr at 2.41 Å

2) I-4, 149.3 Å³ per formula unit, energy above the lowest 282.7 kJ/mol
   Mg: 4 S at 2.45 Å
   Cr: 4 S at 2.27 Å
   Cr: 4 S at 2.27 Å
   S: 2 Cr at 2.27 Å, 1 Mg at 2.45 Å

3) R-3m, 121.0 Å³ per formula unit, energy above the lowest 65.9 kJ/mol
   Mg: 6 S at 2.54 Å
   Cr: 6 S at 2.35–2.52 Å
   S: 3 Cr at 2.52 Å, 3 Mg at 2.54 Å
   S: 3 Cr at 2.35 Å

# MgCr2Sb2O8 polymorphs (±7 meV/atom)

a) Cm, 179.6 Å³ per formula unit, relative energy 0 meV/atom; a = 10.389 Å, b = 6.053 Å, c = 6.919 Å, β = 124.3 °
   Mg: 6 O at 2.01–2.23 Å
   Cr: 6 O at 1.91–2.07 Å
   Sb: 3 to 6 O at 1.93–2.08 Å
   O: 0 to 2 Sb at 1.93–2.08 Å, 1 to 2 Cr at 1.91–2.07 Å, 0 to 1 Mg at 2.01–2.23 Å

b) C2/m, 170.5 Å³ per formula unit, relative energy 132 meV/atom; a = 10.697 Å, b = 6.182 Å, c = 5.504 Å, β = 110.5 °
   Mg: 6 O at 2.04–2.20 Å
   Cr: 4 to 6 O at 1.99–2.07 Å
   Sb: 6 O at 2.02–2.06 Å
   O: 0 to 2 Cr at 1.99–2.07 Å, 1 to 2 Sb at 2.02–2.06 Å, 0 to 1 Mg at 2.04–2.20 Å

c) Cm, 146.0 Å³ per formula unit, relative energy 47 meV/atom; a = 9.262 Å, b = 6.471 Å, c = 6.686 Å, β = 133.2 °
   Mg: 6 O at 1.95–2.13 Å
   Cr: 6 O at 1.90–2.22 Å
   Sb: 4 to 6 O at 1.96–2.31 Å
   O: 0 to 2 Sb at 1.96–2.31 Å, 1 to 2 Cr at 1.90–2.22 Å, 0 to 1 Mg at 1.95–2.13 Å

# MgCr2Sb4O12 polymorphs

A) P-4, 233.8 Å³ per formula unit, energy above the lowest 0 meV/atom; a = 4.692 Å, c = 10.621 Å
   Mg: 4 O at 2.07 Å
   Cr: 6 O at 1.89–2.13 Å
   Sb: 4 to 6 O at 1.96–2.06 Å
   O: 1 to 2 Sb at 1.96–2.06 Å, 1 Cr at 1.89–2.13 Å, 0 to 1 Mg at 2.07 Å

B) P2, 228.2 Å³ per formula unit, energy above the lowest 19 meV/atom; a = 4.911 Å, b = 9.446 Å, c = 4.921 Å, β = 90.9 °
   Mg: 6 O at 1.94–2.13 Å
   Cr: 6 O at 1.93–2.16 Å
   Sb: 4 to 6 O at 1.98–2.31 Å
   O: 1 to 2 Sb at 1.98–2.31 Å, 1 Cr at 1.93–2.16 Å, 0 to 1 Mg at 1.94–2.13 Å